Relaxed crystal structures (calculated, ±0.05 eV per atom)

Mg6BSn
Space group Amm2 (No. 38), 16 atoms in the conventional cell
Cell: a = 3.939 Å, b = 8.558 Å, c = 9.612 Å
Mg ×4 at 0.5000 0.7560 0.8573; neighbours 1 B at 2.46 Å, 8 Mg at 2.88–3.25 Å, 2 Sn at 3.22 Å
Mg ×4 at 0.0000 0.6742 0.1168; neighbours 2 B at 2.67 Å, 8 Mg at 2.93–3.50 Å, 2 Sn at 3.41 Å
Mg ×2 at 0.0000 0.5000 0.8377; neighbours 2 Sn at 2.93 Å, 8 Mg at 2.95–3.50 Å
Mg ×2 at 0.0000 0.5000 0.3792; neighbours 2 B at 2.48 Å, 6 Mg at 2.88–2.93 Å, 2 Sn at 2.98 Å
Sn ×2 at 0.5000 0.5000 0.6122; neighbours 12 Mg at 2.93–3.41 Å
B ×2 at 0.5000 0.5000 0.2222; neighbours 8 Mg at 2.46–2.67 Å
Volume 162.0 Å³ per formula unit, formation energy 1.38 eV per formula unit

SrMg6B
Space group Pm (No. 6), 8 atoms in the conventional cell
Cell: a = 6.614 Å, b = 3.465 Å, c = 8.193 Å, β = 101.67 °
Sr ×1 at 0.7564 0.0000 0.5388; neighbours 2 B at 2.96 Å, 10 Mg at 3.27–3.80 Å, 2 Sr at 3.46 Å
Mg ×1 at 0.4193 0.0000 0.1337; neighbours 2 B at 2.40 Å, 10 Mg at 2.99–3.51 Å, 1 Sr at 3.60 Å
Mg ×1 at 0.9000 0.0000 0.1792; neighbours 2 B at 2.47 Å, 9 Mg at 3.08–3.46 Å, 1 Sr at 3.27 Å
Mg ×1 at 0.2964 0.0000 0.6961; neighbours 9 Mg at 3.05–3.51 Å, 2 Sr at 3.54 Å
Mg ×1 at 0.0755 0.5000 0.9116; neighbours 9 Mg at 3.01–3.46 Å, 2 Sr at 3.77 Å
Mg ×1 at 0.6212 0.5000 0.9150; neighbours 1 B at 2.63 Å, 9 Mg at 2.99–3.46 Å, 2 Sr at 3.80 Å
Mg ×1 at 0.2714 0.5000 0.3850; neighbours 8 Mg at 3.00–3.46 Å, 2 Sr at 3.64 Å
B ×1 at 0.6598 0.5000 0.2407; neighbours 5 Mg at 2.40–2.63 Å, 2 Sr at 2.96 Å
Volume 183.9 Å³ per formula unit, formation energy 1.28 eV per formula unit

SrMg14B
Space group Cm (No. 8), 32 atoms in the conventional cell
Cell: a = 11.591 Å, b = 6.163 Å, c = 10.585 Å, β = 90.11 °
Sr ×2 at 0.6960 0.5000 0.8765; neighbours 14 Mg at 3.18–3.88 Å, 2 B at 3.26 Å
Mg ×2 at 0.6708 0.5000 0.3591; neighbours 12 Mg at 3.09–3.30 Å
Mg ×2 at 0.6799 0.0000 0.3697; neighbours 10 Mg at 3.09–3.38 Å
Mg ×4 at 0.4629 0.2283 0.8666; neighbours 1 B at 2.50 Å, 8 Mg at 2.81–3.44 Å, 2 Sr at 3.18–3.40 Å
Mg ×4 at 0.4217 0.2534 0.3620; neighbours 10 Mg at 3.02–3.38 Å
Mg ×4 at 0.5750 0.2562 0.5990; neighbours 9 Mg at 3.01–3.34 Å, 1 Sr at 3.58 Å
Mg ×4 at 0.5811 0.2451 0.1226; neighbours 1 B at 2.48 Å, 9 Mg at 3.02–3.43 Å, 1 Sr at 3.32 Å
Mg ×2 at 0.3323 0.0000 0.6063; neighbours 9 Mg at 3.19–3.44 Å, 1 Sr at 3.27 Å
Mg ×2 at 0.3438 0.0000 0.1331; neighbours 11 Mg at 3.02–3.44 Å, 1 Sr at 3.21 Å
Mg ×2 at 0.2585 0.5000 0.7512; neighbours 1 B at 2.55 Å, 5 Mg at 3.10–3.32 Å, 2 Sr at 3.43 Å
Mg ×2 at 0.3129 0.5000 0.0592; neighbours 1 B at 2.48 Å, 7 Mg at 3.15–3.32 Å, 2 Sr at 3.88 Å
B ×2 at 0.6267 0.0000 0.9438; neighbours 6 Mg at 2.48–2.55 Å, 2 Sr at 3.26 Å
Volume 378.1 Å³ per formula unit, formation energy 2.42 eV per formula unit

Mg14TiB
Space group P1 (No. 1), 16 atoms in the conventional cell
Cell: a = 6.062 Å, b = 6.383 Å, c = 9.403 Å, α = 89.40 °, β = 84.87 °, γ = 73.35 °
Mg ×1 at 0.4118 0.8492 0.5914; neighbours 10 Mg at 2.98–3.34 Å
Mg ×1 at 0.8384 0.9849 0.6656; neighbours 10 Mg at 3.05–3.50 Å
Mg ×1 at 0.3370 0.4031 0.1235; neighbours 1 B at 2.47 Å, 10 Mg at 2.93–3.37 Å, 2 Ti at 3.01–3.62 Å
Mg ×1 at 0.4044 0.3709 0.6045; neighbours 11 Mg at 3.07–3.37 Å
Mg ×1 at 0.8781 0.3524 0.0925; neighbours 1 B at 2.41 Å, 9 Mg at 2.84–3.37 Å, 1 Ti at 2.99 Å
Mg ×1 at 0.8759 0.4619 0.6179; neighbours 10 Mg at 2.97–3.45 Å
Mg ×1 at 0.0942 0.6827 0.3859; neighbours 1 B at 2.43 Å, 1 Ti at 2.92 Å, 10 Mg at 3.00–3.27 Å
Mg ×1 at 0.0716 0.6474 0.8780; neighbours 1 B at 2.58 Å, 10 Mg at 2.90–3.42 Å, 1 Ti at 3.01 Å
Mg ×1 at 0.6049 0.6685 0.2953; neighbours 1 B at 2.48 Å, 9 Mg at 2.84–3.51 Å, 1 Ti at 3.16 Å
Mg ×1 at 0.5558 0.6261 0.8761; neighbours 9 Mg at 2.90–3.37 Å, 1 Ti at 3.20 Å
Mg ×1 at 0.1740 0.1613 0.3767; neighbours 1 Ti at 2.96 Å, 10 Mg at 2.99–3.51 Å
Mg ×1 at 0.2185 0.1255 0.8519; neighbours 1 Ti at 2.92 Å, 10 Mg at 2.98–3.45 Å
Mg ×1 at 0.7084 0.1086 0.3384; neighbours 10 Mg at 2.99–3.47 Å, 1 Ti at 3.33 Å
Mg ×1 at 0.6832 0.9743 0.0327; neighbours 1 B at 2.43 Å, 8 Mg at 2.94–3.50 Å, 2 Ti at 3.11–3.25 Å
Ti ×1 at 0.1827 0.8955 0.1196; neighbours 1 B at 2.14 Å, 12 Mg at 2.92–3.62 Å
B ×1 at 0.9611 0.6878 0.1498; neighbours 1 Ti at 2.14 Å, 6 Mg at 2.41–2.58 Å
Volume 347.1 Å³ per formula unit, formation energy 2.01 eV per formula unit

Mg14VB
Space group P-6m2 (No. 187), 16 atoms in the conventional cell
Cell: a = 6.220 Å, c = 9.794 Å
Mg ×3 at 0.6725 0.8363 0.0000; neighbours 10 Mg at 3.03–3.16 Å, 2 V at 3.11 Å
Mg ×3 at 0.6614 0.8307 0.5000; neighbours 10 Mg at 3.00–3.16 Å
Mg ×6 at 0.8248 0.1752 0.2599; neighbours 10 Mg at 2.95–3.27 Å, 1 V at 3.06 Å
Mg ×2 at 0.3333 0.6667 0.2465; neighbours 12 Mg at 3.03–3.11 Å
V ×1 at 0.6667 0.3333 0.0000; neighbours 12 Mg at 3.06–3.11 Å
B ×1 at 0.6667 0.3333 0.5000
Volume 328.1 Å³ per formula unit, formation energy 3.88 eV per formula unit

Mg6VB
Space group Amm2 (No. 38), 16 atoms in the conventional cell
Cell: a = 3.332 Å, b = 9.228 Å, c = 10.219 Å
Mg ×4 at 0.0000 0.1653 0.6191; neighbours 2 B at 2.55 Å, 1 V at 2.86 Å, 10 Mg at 3.05–3.52 Å
Mg ×2 at 0.0000 0.0000 0.3408; neighbours 10 Mg at 2.94–3.33 Å
Mg ×4 at 0.5000 0.2609 0.3685; neighbours 1 B at 2.60 Å, 2 V at 2.77 Å, 9 Mg at 2.94–3.33 Å
Mg ×2 at 0.5000 0.0000 0.0932; neighbours 2 V at 2.94 Å, 10 Mg at 3.03–3.52 Å
V ×2 at 0.0000 0.0000 0.8561; neighbours 2 B at 2.08 Å, 8 Mg at 2.77–2.94 Å, 2 V at 3.33 Å
B ×2 at 0.5000 0.0000 0.7346; neighbours 2 V at 2.08 Å, 6 Mg at 2.55–2.60 Å
Volume 157.1 Å³ per formula unit, formation energy 1.68 eV per formula unit

Mg14WB
Space group P-6m2 (No. 187), 16 atoms in the conventional cell
Cell: a = 6.156 Å, c = 9.708 Å
Mg ×3 at 0.6717 0.8358 0.0000; neighbours 10 Mg at 3.01–3.12 Å, 2 W at 3.08 Å
Mg ×3 at 0.6637 0.8318 0.5000; neighbours 10 Mg at 3.00–3.11 Å
Mg ×6 at 0.8228 0.1772 0.2566; neighbours 10 Mg at 2.88–3.27 Å, 1 W at 3.00 Å
Mg ×2 at 0.3333 0.6667 0.2477; neighbours 12 Mg at 3.01–3.08 Å
B ×1 at 0.6667 0.3333 0.5000
W ×1 at 0.6667 0.3333 0.0000; neighbours 12 Mg at 3.00–3.08 Å
Volume 318.6 Å³ per formula unit, formation energy 4.90 eV per formula unit

Mg14WB
Space group P1 (No. 1), 16 atoms in the conventional cell
Cell: a = 5.612 Å, b = 5.754 Å, c = 10.548 Å, α = 93.01 °, β = 90.68 °, γ = 95.09 °
Mg ×1 at 0.0160 0.5214 0.6999; neighbours 11 Mg at 2.96–3.39 Å
Mg ×1 at 0.3291 0.8345 0.5405; neighbours 11 Mg at 3.00–3.40 Å
Mg ×1 at 0.3506 0.1756 0.1161; neighbours 1 B at 2.53 Å, 9 Mg at 2.95–3.50 Å, 2 W at 3.04–3.21 Å
Mg ×1 at 0.4892 0.3710 0.6298; neighbours 11 Mg at 2.96–3.44 Å
Mg ×1 at 0.8517 0.8957 0.1446; neighbours 1 B at 2.49 Å, 2 W at 2.89 Å, 10 Mg at 3.07–3.51 Å
Mg ×1 at 0.8332 0.0032 0.6317; neighbours 11 Mg at 2.94–3.28 Å
Mg ×1 at 0.1093 0.2218 0.3918; neighbours 10 Mg at 2.81–3.50 Å, 1 W at 2.99 Å
Mg ×1 at 0.2113 0.0449 0.8289; neighbours 11 Mg at 2.94–3.47 Å
Mg ×1 at 0.3521 0.6352 0.2530; neighbours 1 B at 2.57 Å, 10 Mg at 2.95–3.51 Å, 2 W at 3.09–3.34 Å
Mg ×1 at 0.6257 0.7319 0.8588; neighbours 1 B at 2.45 Å, 8 Mg at 2.91–3.31 Å
Mg ×1 at 0.6084 0.1445 0.3652; neighbours 10 Mg at 2.81–3.30 Å, 1 W at 2.88 Å
Mg ×1 at 0.7415 0.2436 0.9136; neighbours 1 B at 2.41 Å, 1 W at 2.86 Å, 10 Mg at 2.98–3.44 Å
Mg ×1 at 0.8349 0.6542 0.4088; neighbours 1 W at 2.85 Å, 12 Mg at 3.01–3.50 Å
Mg ×1 at 0.1843 0.5856 0.9864; neighbours 1 B at 2.54 Å, 1 W at 2.88 Å, 8 Mg at 2.91–3.47 Å
B ×1 at 0.6082 0.5376 0.0600; neighbours 1 W at 2.04 Å, 6 Mg at 2.41–2.57 Å
W ×1 at 0.8547 0.3993 0.1709; neighbours 1 B at 2.04 Å, 11 Mg at 2.85–3.34 Å
Volume 338.7 Å³ per formula unit, formation energy 2.69 eV per formula unit